Crystal structure (calculated, from a machine-learned potential, ±0.7 kcal/mol per atom)

### Rb7SmFe6P8O34
Space group P-1 (No. 2), 56 atoms in the conventional cell
Cell: a = 9.237 Å, b = 9.841 Å, c = 9.963 Å, α = 92.03 °, β = 93.87 °, γ = 115.89 °
Rb ×2 at 0.0723 0.2052 0.3416; neighbours 12 O at 2.79–3.69 Å
Rb ×2 at 0.6245 0.9813 0.3698; neighbours 10 O at 2.83–3.63 Å
Rb ×2 at 0.6825 0.4395 0.9026; neighbours 12 O at 2.76–3.65 Å
Rb ×1 at 0.5000 0.0000 0.0000; neighbours 10 O at 2.83–3.54 Å
Sm ×1 at 0.5000 0.5000 0.5000; neighbours 6 O at 2.26–2.34 Å
Fe ×2 at 0.1551 0.1055 0.9657; neighbours 6 O at 1.96–2.11 Å
Fe ×2 at 0.8349 0.0928 0.7543; neighbours 5 O at 1.90–2.03 Å
Fe ×2 at 0.8423 0.4239 0.2766; neighbours 5 O at 1.88–1.99 Å
P ×2 at 0.7914 0.3302 0.5705; neighbours 4 O at 1.52–1.55 Å
P ×2 at 0.1968 0.2630 0.6905; neighbours 4 O at 1.53–1.55 Å
P ×2 at 0.9111 0.2338 0.0372; neighbours 4 O at 1.53–1.55 Å
P ×2 at 0.5589 0.7565 0.7845; neighbours 4 O at 1.53–1.55 Å
O ×2 at 0.3746 0.2171 0.0660; neighbours 1 P at 1.54 Å, 1 Fe at 2.01 Å, 3 Rb at 2.92–3.65 Å
O ×2 at 0.8426 0.3082 0.4296; neighbours 1 P at 1.55 Å, 1 Fe at 1.93 Å, 2 Rb at 2.89–2.97 Å
O ×2 at 0.0168 0.1595 0.6436; neighbours 1 P at 1.55 Å, 1 Fe at 1.95 Å, 2 Rb at 3.10–3.33 Å
O ×2 at 0.1782 0.9126 0.8920; neighbours 1 P at 1.54 Å, 1 Fe at 2.11 Å, 3 Rb at 2.83–3.22 Å
O ×2 at 0.2587 0.1918 0.8003; neighbours 1 P at 1.53 Å, 1 Fe at 1.99 Å, 2 Rb at 2.93–3.64 Å
O ×2 at 0.9319 0.0061 0.8764; neighbours 3 Fe at 1.90–1.98 Å, 1 Rb at 2.94 Å
O ×2 at 0.2200 0.4192 0.7457; neighbours 1 P at 1.53 Å, 1 Fe at 1.88 Å, 1 Rb at 3.63 Å
O ×2 at 0.0880 0.2676 0.0252; neighbours 1 P at 1.53 Å, 1 Fe at 2.03 Å, 2 Rb at 2.76–3.23 Å
O ×2 at 0.6178 0.2712 0.2183; neighbours 1 P at 1.53 Å, 1 Fe at 1.99 Å, 3 Rb at 3.13–3.57 Å
O ×2 at 0.2942 0.2806 0.5689; neighbours 1 P at 1.53 Å, 1 Sm at 2.33 Å, 2 Rb at 2.79–3.05 Å
O ×2 at 0.7150 0.1726 0.6260; neighbours 1 P at 1.54 Å, 1 Fe at 2.03 Å, 2 Rb at 2.83–2.96 Å
O ×2 at 0.6663 0.3926 0.5551; neighbours 1 P at 1.53 Å, 1 Sm at 2.26 Å, 3 Rb at 3.46–3.69 Å
O ×2 at 0.8164 0.2192 0.8986; neighbours 1 P at 1.55 Å, 1 Fe at 1.93 Å, 2 Rb at 2.93–3.04 Å
O ×2 at 0.9123 0.3700 0.1173; neighbours 1 P at 1.53 Å, 1 Fe at 1.90 Å, 3 Rb at 3.21–3.42 Å
O ×2 at 0.5814 0.6275 0.7142; neighbours 1 P at 1.53 Å, 1 Sm at 2.34 Å, 2 Rb at 2.99–3.06 Å
O ×2 at 0.6471 0.9027 0.7103; neighbours 1 P at 1.55 Å, 1 Fe at 1.92 Å, 4 Rb at 3.25–3.54 Å
O ×2 at 0.9334 0.4381 0.6662; neighbours 1 P at 1.52 Å, 1 Fe at 1.95 Å, 2 Rb at 3.42–3.54 Å
Volume 810.8 Å³ per formula unit, formation energy −3179 kcal/mol